Cu7PSe6 polymorphs (computed, ±7 meV/atom)

a) Pna2_1, 254.7 Å³ per formula unit, energy above the lowest 0 meV/atom
   Cu: 2 to 4 Se at 2.32–2.81 Å
   P: 4 Se at 2.19 Å
   Se: 0 to 1 P at 2.19 Å, 3 to 7 Cu at 2.32–2.81 Å

b) P2_12_12_1, 255.3 Å³ per formula unit, energy above the lowest 4 meV/atom
   Cu: 2 to 4 Se at 2.28–2.91 Å
   P: 4 Se at 2.19–2.22 Å
   Se: 3 to 7 Cu at 2.28–2.91 Å, 0 to 1 P at 2.19–2.22 Å

c) P2_13, 252.9 Å³ per formula unit, energy above the lowest 5 meV/atom
   Cu: 2 to 4 Se at 2.27–2.96 Å
   P: 4 Se at 2.19–2.22 Å
   Se: 0 to 1 P at 2.19–2.22 Å, 3 to 7 Cu at 2.27–2.96 Å

---

Isostructural MgCu3ZSe4, Z = Al, Ga and Tl, P-43m (No. 215) (±0.03 eV/atom)

- MgCu3AlSe4: a 5.717 Å, Z–Se distance 2.40 Å, energy of formation -0.634 eV/atom
- MgCu3GaSe4: a 5.743 Å, Z–Se distance 2.43 Å, energy of formation -0.481 eV/atom
- MgCu3TlSe4: a 5.884 Å, Z–Se distance 2.59 Å, energy of formation -0.269 eV/atom

---

Isostructural CuXSe2, X = Al, Ga and In, I-42d (No. 122) (±0.03 eV per atom)

| compound | a (Å) | c (Å) | formation energy (eV per formula unit) |
| --- | --- | --- | --- |
| CuAlSe2 | 5.585 | 10.982 | −3.39 |
| CuGaSe2 | 5.600 | 11.004 | −2.61 |
| CuInSe2 | 5.764 | 11.582 | −2.37 |

---

Mixtures of solids and their lowest-energy products at 0 K

2 CuSe + Hf ⟶ 2 Cu + HfSe2
Formation energies (kcal/mol): CuSe -10; Hf 0; Cu 0; HfSe2 -106.
ΔE = 2×(0) + 1×(-106) − 2×(-10) − 1×(0) = -86 ± 4 kcal/mol

2 KCl + ZnCl2 ⟶ K2ZnCl4
Formation energies (kcal/mol): KCl -104.4; ZnCl2 -100.4; K2ZnCl4 -316.5.
ΔE = 1×(-316.5) − 2×(-104.4) − 1×(-100.4) ≈ -7 ± 1.2 kcal/mol

2 SbI3 + 3 Sr ⟶ 2 Sb + 3 SrI2
Formation energies (kcal/mol): SbI3 -30.2; Sr 0.0; Sb 0.0; SrI2 -135.7.
ΔE = 2×(0.0) + 3×(-135.7) − 2×(-30.2) − 3×(0.0) ≈ -347 ± 5 kcal/mol

RbBr + Tl: no products of lower energy found

3 FeF2 + TlF3 ⟶ 2 FeF3 + TlFeF3
Formation energies (kcal/mol): FeF2 -170.7; TlF3 -175.5; FeF3 -238.2; TlFeF3 -253.0.
ΔE = 2×(-238.2) + 1×(-253.0) − 3×(-170.7) − 1×(-175.5) ≈ -42 ± 2 kcal/mol

Ho2O3 + Pr2O3: no products of lower energy found

3 PbO2 + 4 Ac ⟶ 3 Pb + 2 Ac2O3
Formation energies (kcal/mol): PbO2 -65; Ac 0; Pb 0; Ac2O3 -422.
ΔE = 3×(0) + 2×(-422) − 3×(-65) − 4×(0) = -649 ± 6 kcal/mol

DyBr3 + Ir: no products of lower energy found

---

Cu3Fe2Se6O18 polymorphs (±4 kcal/mol)

A) P2_1/c, 381.4 Å³ per formula unit, relative energy 0.0 kcal/mol
   Fe: 6 O at 1.95–2.11 Å
   Cu: 5 to 6 O at 1.94–2.38 Å
   Se: 3 O at 1.68–1.74 Å
   O: 1 Se at 1.68–1.74 Å, 0 to 2 Cu at 1.94–2.38 Å, 0 to 1 Fe at 1.95–2.11 Å

B) P2_1/c, 379.5 Å³ per formula unit, relative energy 3.5 kcal/mol
   Fe: 6 O at 1.97–2.15 Å
   Cu: 4 to 5 O at 1.92–2.21 Å
   Se: 3 O at 1.68–1.74 Å
   O: 1 Se at 1.68–1.74 Å, 0 to 2 Cu at 1.92–2.21 Å, 0 to 1 Fe at 1.97–2.15 Å

---

Relaxed crystal structure (±0.7 kcal/mol per atom)

CuMn3Se4O12
Space group P-1 (No. 2), 20 atoms in the conventional cell
Cell: a = 5.139 Å, b = 6.022 Å, c = 7.694 Å, α = 89.87 °, β = 89.09 °, γ = 88.82 °
Mn ×1 at 0.5000 0.0000 0.5000; neighbours 6 O at 2.16–2.26 Å
Mn ×1 at 0.0000 0.5000 0.5000; neighbours 6 O at 2.13–2.30 Å
Mn ×1 at 0.5000 0.0000 0.0000; neighbours 6 O at 2.08–2.32 Å
Cu ×1 at 0.0000 0.5000 0.0000; neighbours 6 O at 2.01–2.36 Å
Se ×2 at 0.5099 0.4744 0.7576; neighbours 3 O at 1.70–1.73 Å
Se ×2 at 0.9827 0.9684 0.7554; neighbours 3 O at 1.70–1.72 Å
O ×2 at 0.6208 0.3123 0.9221; neighbours 1 Se at 1.70 Å, 1 Mn at 2.08 Å, 1 Cu at 2.36 Å
O ×2 at 0.8679 0.8204 0.5840; neighbours 1 Se at 1.71 Å, 2 Mn at 2.13–2.26 Å
O ×2 at 0.3724 0.6789 0.4155; neighbours 1 Se at 1.72 Å, 2 Mn at 2.16–2.30 Å
O ×2 at 0.1215 0.1954 0.0746; neighbours 1 Se at 1.72 Å, 1 Cu at 2.01 Å, 1 Mn at 2.32 Å
O ×2 at 0.1795 0.4281 0.7587; neighbours 1 Se at 1.73 Å, 1 Cu at 2.10 Å, 1 Mn at 2.24 Å
O ×2 at 0.3102 0.9228 0.7481; neighbours 1 Se at 1.70 Å, 2 Mn at 2.18–2.24 Å
Volume 238.0 Å³ per formula unit, formation energy -618 kcal/mol

---

Mixtures of solids and their lowest-energy products at 0 K

3 CuSe + Pr2Se3 → Cu3Se2 + 2 PrSe2
Formation energies (kcal/mol): CuSe -10.0; Pr2Se3 -255.2; Cu3Se2 -28.4; PrSe2 -133.3.
ΔE = 1×(-28.4) + 2×(-133.3) − 3×(-10.0) − 1×(-255.2) ≈ -10 ± 8 kcal/mol

3 RbF + Y → 3 Rb + YF3
Formation energies (kcal/mol): RbF -133.3; Y 0.0; Rb 0.0; YF3 -414.5.
ΔE = 3×(0.0) + 1×(-414.5) − 3×(-133.3) − 1×(0.0) ≈ -15 ± 3 kcal/mol

3 MgTe + 2 Lu → 3 Mg + Lu2Te3
Formation energies (kcal/mol): MgTe -49.6; Lu 0.0; Mg 0.0; Lu2Te3 -181.9.
ΔE = 3×(0.0) + 1×(-181.9) − 3×(-49.6) − 2×(0.0) ≈ -33 ± 7 kcal/mol

CeO2 + CO2: no products of lower energy found

Tm2Se3 + ReSe2: no products of lower energy found

3 ZnF2 + 2 Ho → 3 Zn + 2 HoF3
Formation energies (kcal/mol): ZnF2 -184.6; Ho 0.0; Zn 0.0; HoF3 -407.1.
ΔE = 3×(0.0) + 2×(-407.1) − 3×(-184.6) − 2×(0.0) ≈ -260 ± 5 kcal/mol

InF3 + CuF2: no products of lower energy found

As2O3 + 2 Ga → 2 As + Ga2O3
Formation energies (kcal/mol): As2O3 -159; Ga 0; As 0; Ga2O3 -263.
ΔE = 2×(0) + 1×(-263) − 1×(-159) − 2×(0) = -104 ± 3 kcal/mol

---

CuSeO5 polymorphs (±5 kJ/mol)

A) P2_12_12_1, 95.0 Å³ per formula unit, energy above the lowest 190.9 kJ/mol
   Cu: 4 O at 1.76–1.86 Å
   Se: 4 O at 1.59–1.68 Å
   O: 1 Se at 1.67 Å, 1 Cu at 1.84 Å
   O: 1 Se at 1.66 Å, 1 Cu at 1.86 Å
   O: 1 Se at 1.68 Å, 1 Cu at 1.82 Å
   O: 1 Cu at 1.76 Å
   O: 1 Se at 1.59 Å

B) P2_12_12_1, 90.7 Å³ per formula unit, energy above the lowest 48.4 kJ/mol
   Cu: 4 O at 1.89–2.20 Å
   Se: 3 O at 1.68–1.72 Å
   O: 1 Se at 1.71 Å, 1 Cu at 1.90 Å
   O: 1 Se at 1.68 Å, 1 Cu at 1.90 Å
   O: 1 Se at 1.72 Å, 1 Cu at 1.89 Å
   O: 1 O at 1.20 Å, 1 Cu at 2.20 Å
   O: 1 O at 1.20 Å

C) P2_1/c, 91.8 Å³ per formula unit, energy above the lowest 0.0 kJ/mol
   Cu: 4 O at 1.91–2.01 Å
   Se: 3 O at 1.68–1.76 Å
   O: 1 Se at 1.68 Å, 1 Cu at 1.97 Å
   O: 1 Se at 1.76 Å, 2 Cu at 1.96–2.01 Å
   O: 1 Se at 1.68 Å, 1 Cu at 1.91 Å
   O: 1 O at 1.20 Å
   O: 1 O at 1.20 Å

---

Mixtures of solids and their lowest-energy products at 0 K

3 CuSe + 2 La -> 3 Cu + La2Se3   −10.22 ± 0.3 eV
Tb2Se3 + HfSe2: no products of lower energy found
3 PdF4 + 4 Al -> 3 Pd + 4 AlF3   −45.80 ± 0.4 eV
B2S3 + WS2: no products of lower energy found
SrBr2 + TlBr3: no products of lower energy found
SnCl4 + MoCl6: no products of lower energy found
Gd2S3 + Al2S3: no products of lower energy found
Ho2O3 + Np: no products of lower energy found

---

CuSe polymorphs (±1.3 kJ/mol)

a) P4/nmm, 36.7 Å³ per formula unit, relative energy 21.8 kJ/mol; a = 3.746 Å, c = 5.237 Å; origin choice 2
   Cu (0.750, 0.250, 0.000): 4 Se at 2.42 Å
   Se (0.250, 0.250, 0.708): 4 Cu at 2.42 Å

b) P6_3/mmc, 39.4 Å³ per formula unit, relative energy 1.0 kJ/mol; a = 3.989 Å, c = 17.170 Å
   Cu (0.667, 0.333, 0.250): 3 Se at 2.30 Å
   Cu (0.667, 0.333, 0.607): 4 Se at 2.40–2.45 Å
   Se (0.667, 0.333, 0.750): 5 Cu at 2.30–2.45 Å
   Se (0.000, 0.000, 0.569): 1 Se at 2.36 Å, 3 Cu at 2.40 Å

c) P-1, 38.6 Å³ per formula unit, relative energy 0.0 kJ/mol; a = 3.892 Å, b = 4.008 Å, c = 17.012 Å, α = 92.1 °, β = 90.2 °, γ = 119.0 °
   Cu (0.317, 0.637, 0.891): 4 Se at 2.38–2.42 Å
   Cu (0.614, 0.232, 0.386): 4 Se at 2.39–2.51 Å
   Cu (0.069, 0.145, 0.280): 4 Se at 2.34–2.73 Å
   Se (0.955, 0.912, 0.430): 4 Cu at 2.39–2.73 Å, 1 Se at 2.42 Å
   Se (0.007, 0.011, 0.069): 1 Se at 2.36 Å, 3 Cu at 2.38–2.40 Å
   Se (0.736, 0.481, 0.250): 5 Cu at 2.34–2.51 Å